## Relaxed crystal structures (computed, ±0.05 eV per atom)

### LiSbP2O7
Space group P2_1/c (No. 14), 44 atoms in the conventional cell
Cell: a = 6.853 Å, b = 9.151 Å, c = 9.342 Å, β = 107.46 °
Li ×4 at 0.6965 0.0916 0.2094; neighbours 4 O at 1.92–2.15 Å
Sb ×4 at 0.2530 0.5079 0.7562; neighbours 4 O at 2.03–2.45 Å
P ×4 at 0.1171 0.7423 0.9840; neighbours 4 O at 1.49–1.63 Å
P ×4 at 0.6664 0.8092 0.4239; neighbours 4 O at 1.50–1.59 Å
O ×4 at 0.4214 0.1616 0.1273; neighbours 1 P at 1.50 Å, 1 Li at 1.92 Å, 1 Sb at 2.45 Å
O ×4 at 0.8427 0.2395 0.3483; neighbours 1 P at 1.51 Å, 1 Li at 1.93 Å
O ×4 at 0.8879 0.6796 0.9044; neighbours 2 P at 1.59–1.63 Å
O ×4 at 0.8618 0.1099 0.0771; neighbours 1 P at 1.49 Å, 1 Li at 1.92 Å
O ×4 at 0.5554 0.9327 0.3154; neighbours 1 P at 1.56 Å, 1 Sb at 2.05 Å, 1 Li at 2.15 Å
O ×4 at 0.2461 0.6244 0.9392; neighbours 1 P at 1.53 Å, 1 Sb at 2.03 Å
O ×4 at 0.3199 0.3386 0.9135; neighbours 1 P at 1.52 Å, 1 Sb at 2.09 Å
Volume 139.7 Å³ per formula unit, formation energy -25.24 eV per formula unit

### AgNbWO7
Space group Cc (No. 9), 40 atoms in the conventional cell
Cell: a = 10.117 Å, b = 10.501 Å, c = 7.220 Å, β = 133.74 °
Nb ×4 at 0.7474 0.7530 0.9717; neighbours 6 O at 1.86–2.18 Å
Ag ×4 at 0.9675 0.0042 0.9382; neighbours 5 O at 1.98–2.43 Å
W ×4 at 0.4941 0.9747 0.0186; neighbours 6 O at 1.78–2.15 Å
O ×4 at 0.9883 0.9230 0.7121; neighbours 2 Ag at 1.98 Å
O ×4 at 0.0014 0.5565 0.7680; neighbours 2 W at 1.78–2.05 Å
O ×4 at 0.5078 0.6872 0.7746; neighbours 2 Nb at 1.90–2.04 Å, 1 Ag at 2.43 Å
O ×4 at 0.6887 0.8777 0.1310; neighbours 1 W at 1.83 Å, 1 Nb at 2.08 Å, 1 Ag at 2.40 Å
O ×4 at 0.8326 0.3782 0.4016; neighbours 1 Nb at 1.87 Å, 1 W at 1.96 Å
O ×4 at 0.7051 0.8850 0.7650; neighbours 1 Nb at 1.86 Å, 1 W at 2.15 Å, 1 Ag at 2.36 Å
O ×4 at 0.8171 0.3721 0.7693; neighbours 1 W at 1.78 Å, 1 Nb at 2.18 Å
Volume 138.5 Å³ per formula unit, formation energy -17.09 eV per formula unit

### UN2O7
Space group P1 (No. 1), 40 atoms in the conventional cell
Cell: a = 4.256 Å, b = 10.260 Å, c = 15.600 Å, α = 90.22 °, β = 90.02 °, γ = 90.31 °
U ×1 at 0.5003 0.4993 0.0001; neighbours 8 O at 1.76–2.55 Å
U ×1 at 0.9998 0.0007 0.5000; neighbours 8 O at 1.76–2.55 Å
U ×1 at 0.9994 0.9994 0.0000; neighbours 8 O at 1.76–2.55 Å
U ×1 at 0.5002 0.5007 0.5001; neighbours 8 O at 1.76–2.55 Å
N ×1 at 0.0938 0.6021 0.6446; neighbours 2 O at 1.23–1.31 Å
N ×1 at 0.4061 0.9001 0.1446; neighbours 2 O at 1.23–1.31 Å
N ×1 at 0.5901 0.9001 0.3553; neighbours 2 O at 1.23–1.31 Å
N ×1 at 0.9093 0.5975 0.8552; neighbours 2 O at 1.23–1.31 Å
N ×1 at 0.9064 0.3997 0.3555; neighbours 2 O at 1.23–1.31 Å
N ×1 at 0.5926 0.0983 0.8553; neighbours 2 O at 1.23–1.31 Å
N ×1 at 0.4094 0.1013 0.6447; neighbours 2 O at 1.23–1.31 Å
N ×1 at 0.0914 0.4008 0.1450; neighbours 2 O at 1.23–1.31 Å
O ×1 at 0.5026 0.6558 0.0466; neighbours 1 U at 1.76 Å
O ×1 at 0.9976 0.8448 0.5466; neighbours 1 U at 1.76 Å
O ×1 at 0.9981 0.8432 0.9531; neighbours 1 U at 1.76 Å
O ×1 at 0.5011 0.6563 0.4531; neighbours 1 U at 1.76 Å
O ×1 at 0.4981 0.3428 0.9536; neighbours 1 U at 1.76 Å
O ×1 at 0.0020 0.1565 0.4534; neighbours 1 U at 1.76 Å
O ×1 at 0.0006 0.1556 0.0469; neighbours 1 U at 1.76 Å
O ×1 at 0.4992 0.3451 0.5471; neighbours 1 U at 1.76 Å
O ×1 at 0.3820 0.6043 0.6454; neighbours 1 N at 1.23 Å, 1 U at 2.55 Å
O ×1 at 0.1180 0.8978 0.1454; neighbours 1 N at 1.23 Å, 1 U at 2.55 Å
O ×1 at 0.8782 0.8980 0.3544; neighbours 1 N at 1.23 Å, 1 U at 2.55 Å
O ×1 at 0.6212 0.5997 0.8544; neighbours 1 N at 1.23 Å, 1 U at 2.55 Å
O ×1 at 0.6183 0.3974 0.3548; neighbours 1 N at 1.23 Å, 1 U at 2.55 Å
O ×1 at 0.8808 0.1006 0.8546; neighbours 1 N at 1.23 Å, 1 U at 2.55 Å
O ×1 at 0.1213 0.1035 0.6455; neighbours 1 N at 1.23 Å, 1 U at 2.55 Å
O ×1 at 0.3795 0.3985 0.1457; neighbours 1 N at 1.23 Å, 1 U at 2.55 Å
O ×1 at 0.0093 0.5454 0.9266; neighbours 1 N at 1.31 Å, 2 U at 2.43–2.50 Å
O ×1 at 0.4905 0.9536 0.4265; neighbours 1 N at 1.31 Å, 2 U at 2.43–2.50 Å
O ×1 at 0.5073 0.9529 0.0735; neighbours 1 N at 1.31 Å, 2 U at 2.43–2.50 Å
O ×1 at 0.9925 0.5481 0.5735; neighbours 1 N at 1.31 Å, 2 U at 2.43–2.50 Å
O ×1 at 0.9913 0.4533 0.0737; neighbours 1 N at 1.31 Å, 2 U at 2.43–2.50 Å
O ×1 at 0.5091 0.0477 0.5735; neighbours 1 N at 1.31 Å, 2 U at 2.43–2.50 Å
O ×1 at 0.4914 0.0459 0.9266; neighbours 1 N at 1.31 Å, 2 U at 2.43–2.50 Å
O ×1 at 0.0078 0.4532 0.4267; neighbours 1 N at 1.31 Å, 2 U at 2.43–2.50 Å
O ×1 at 0.9845 0.3501 0.7469
O ×1 at 0.5101 0.1497 0.2494
O ×1 at 0.0180 0.6498 0.2523
O ×1 at 0.4909 0.8504 0.7497
Volume 170.3 Å³ per formula unit, formation energy -9.72 eV per formula unit

### Hf9Mo4Si
Space group P6_3/mmc (No. 194), 28 atoms in the conventional cell
Cell: a = 8.618 Å, c = 8.635 Å
Hf ×12 at 0.8020 0.6039 0.9541; neighbours 1 Si at 2.68 Å, 4 Mo at 2.87–3.11 Å, 9 Hf at 3.06–3.53 Å
Hf ×6 at 0.4619 0.9238 0.7500; neighbours 2 Mo at 2.90 Å, 1 Si at 3.06 Å, 10 Hf at 3.22–3.32 Å
Si ×2 at 0.6667 0.3333 0.7500; neighbours 9 Hf at 2.68–3.06 Å
Mo ×6 at 0.1097 0.2195 0.7500; neighbours 4 Mo at 2.71–2.84 Å, 8 Hf at 2.87–3.11 Å
Mo ×2 at 0.0000 0.0000 0.0000; neighbours 6 Mo at 2.71 Å, 6 Hf at 2.98 Å
Volume 277.7 Å³ per formula unit, formation energy -3.20 eV per formula unit

### Na2CuSe2O10
Space group P1 (No. 1), 15 atoms in the conventional cell
Cell: a = 5.199 Å, b = 6.202 Å, c = 6.936 Å, α = 70.96 °, β = 82.00 °, γ = 72.75 °
Na ×1 at 0.2769 0.7684 0.8150; neighbours 6 O at 2.31–2.97 Å
Na ×1 at 0.7211 0.2314 0.1924; neighbours 6 O at 2.33–2.99 Å
Cu ×1 at 0.9969 0.5019 0.4983; neighbours 6 O at 1.77–2.47 Å
Se ×1 at 0.3728 0.8203 0.2706; neighbours 4 O at 1.61–1.71 Å
Se ×1 at 0.6273 0.1797 0.7250; neighbours 4 O at 1.61–1.70 Å
O ×1 at 0.7879 0.3016 0.5041; neighbours 1 Se at 1.70 Å, 1 Cu at 1.87 Å, 1 Na at 2.43 Å
O ×1 at 0.2069 0.6992 0.4910; neighbours 1 Se at 1.71 Å, 1 Cu at 1.85 Å, 1 Na at 2.51 Å
O ×1 at 0.4611 0.6256 0.1437; neighbours 1 Se at 1.64 Å, 2 Na at 2.36–2.38 Å
O ×1 at 0.5589 0.3740 0.8547; neighbours 1 Se at 1.66 Å, 2 Na at 2.39 Å
O ×1 at 0.1784 0.0639 0.1387; neighbours 1 Se at 1.61 Å, 1 Na at 2.33 Å
O ×1 at 0.8185 0.9304 0.8501; neighbours 1 Se at 1.61 Å, 1 Na at 2.31 Å
O ×1 at 0.6286 0.8575 0.3537; neighbours 1 Se at 1.62 Å, 1 Na at 2.38 Å, 1 Cu at 2.47 Å
O ×1 at 0.3562 0.1519 0.6566; neighbours 1 Se at 1.62 Å, 1 Na at 2.40 Å, 1 Cu at 2.45 Å
O ×1 at 0.9144 0.5035 0.7600; neighbours 1 Cu at 1.81 Å, 1 Na at 2.97 Å
O ×1 at 0.0943 0.4906 0.2461; neighbours 1 Cu at 1.77 Å, 1 Na at 2.99 Å
Volume 201.7 Å³ per formula unit, formation energy -11.11 eV per formula unit

### Na6In4Zr4Si5S7O48
Space group P1 (No. 1), 222 atoms in the conventional cell
Cell: a = 8.851 Å, b = 15.428 Å, c = 22.620 Å, α = 90.33 °, β = 90.14 °, γ = 90.03 °
Na: neighbours 5 to 9 O at 2.20–3.02 Å
Zr: neighbours 6 O at 1.91–2.38 Å
In: neighbours 6 O at 1.96–2.52 Å
Si: neighbours 4 O at 1.58–1.66 Å
S: neighbours 4 O at 1.43–1.49 Å
O: neighbours 0 to 1 S at 1.43–1.49 Å, 0 to 1 In at 1.96–2.52 Å, 0 to 2 Na at 2.20–3.02 Å, 0 to 1 Zr at 1.91–2.38 Å, 0 to 1 Si at 1.58–1.66 Å
Volume 1029.6 Å³ per formula unit, formation energy -175.85 eV per formula unit

### LiNSO4
Space group P2_1 (No. 4), 28 atoms in the conventional cell
Cell: a = 6.121 Å, b = 5.097 Å, c = 12.738 Å, β = 100.88 °
Li ×2 at 0.1522 0.0901 0.8898; neighbours 4 O at 1.89–2.06 Å
Li ×2 at 0.1785 0.5670 0.2940; neighbours 4 O at 1.85–2.21 Å
S ×2 at 0.4206 0.3559 0.7276; neighbours 4 O at 1.42–1.68 Å
S ×2 at 0.1715 0.0803 0.1511; neighbours 4 O at 1.43–1.59 Å
N ×2 at 0.3423 0.6054 0.9733
N ×2 at 0.1575 0.1174 0.4811; neighbours 1 O at 1.15 Å
O ×2 at 0.2004 0.2653 0.4198; neighbours 1 N at 1.15 Å, 1 Li at 2.21 Å
O ×2 at 0.3914 0.1970 0.8178; neighbours 1 S at 1.44 Å, 1 Li at 1.95 Å
O ×2 at 0.5486 0.2268 0.6585; neighbours 1 S at 1.44 Å, 1 Li at 1.85 Å
O ×2 at 0.2315 0.4967 0.6748; neighbours 1 S at 1.42 Å
O ×2 at 0.1862 0.0932 0.0405; neighbours 1 S at 1.43 Å, 1 Li at 1.89 Å
O ×2 at 0.4161 0.1054 0.2188; neighbours 2 S at 1.59–1.68 Å
O ×2 at 0.0827 0.8339 0.1811; neighbours 1 S at 1.45 Å, 2 Li at 1.98 Å
O ×2 at 0.0621 0.3080 0.1863; neighbours 1 S at 1.45 Å, 2 Li at 1.94–2.06 Å
Volume 97.6 Å³ per formula unit, formation energy -6.98 eV per formula unit

### YTmAg2
Space group Fm-3m (No. 225), 16 atoms in the conventional cell
Cell: a = 7.159 Å
Y ×4 at 0.0000 0.5000 0.5000; neighbours 8 Ag at 3.10 Å, 6 Tm at 3.58 Å
Tm ×4 at 0.0000 0.0000 0.5000; neighbours 8 Ag at 3.10 Å, 6 Y at 3.58 Å
Ag ×8 at 0.7500 0.2500 0.2500; neighbours 4 Tm at 3.10 Å, 4 Y at 3.10 Å, 6 Ag at 3.58 Å
Volume 91.7 Å³ per formula unit, formation energy -1.19 eV per formula unit

## Relaxed crystal structure (±3 kJ/mol per atom)

LiSbP4O12
Space group P2_1/c (No. 14), 72 atoms in the conventional cell
Cell: a = 8.277 Å, b = 9.170 Å, c = 15.224 Å, β = 119.74 °
Li ×4 at 0.0019 0.2371 0.5022; neighbours 4 O at 1.84–2.12 Å
Sb ×4 at 0.6228 0.7823 0.5088; neighbours 5 O at 2.04–2.28 Å
P ×4 at 0.3122 0.9701 0.3011; neighbours 4 O at 1.46–1.60 Å
P ×4 at 0.9976 0.4975 0.8434; neighbours 4 O at 1.46–1.60 Å
P ×4 at 0.3382 0.5089 0.3568; neighbours 4 O at 1.49–1.57 Å
P ×4 at 0.7204 0.9952 0.8923; neighbours 4 O at 1.46–1.60 Å
O ×4 at 0.7192 0.8587 0.1276; neighbours 1 P at 1.51 Å, 1 Sb at 2.04 Å
O ×4 at 0.3891 0.6146 0.4404; neighbours 1 P at 1.49 Å, 1 Sb at 2.28 Å
O ×4 at 0.5966 0.3321 0.1963; neighbours 1 P at 1.46 Å
O ×4 at 0.5814 0.5798 0.1171; neighbours 1 P at 1.50 Å, 1 Sb at 2.24 Å
O ×4 at 0.7616 0.5513 0.3052; neighbours 2 P at 1.58–1.60 Å
O ×4 at 0.0609 0.1131 0.6122; neighbours 1 P at 1.46 Å, 1 Li at 1.88 Å
O ×4 at 0.2301 0.1388 0.0407; neighbours 1 P at 1.52 Å, 1 Li at 2.03 Å, 1 Sb at 2.17 Å
O ×4 at 0.1733 0.9303 0.7561; neighbours 2 P at 1.56–1.60 Å
O ×4 at 0.0906 0.3649 0.9087; neighbours 1 P at 1.52 Å, 1 Li at 2.12 Å, 1 Sb at 2.20 Å
O ×4 at 0.1208 0.5619 0.8001; neighbours 2 P at 1.58–1.60 Å
O ×4 at 0.5013 0.5080 0.6691; neighbours 2 P at 1.57–1.60 Å
O ×4 at 0.1923 0.6334 0.5602; neighbours 1 P at 1.46 Å, 1 Li at 1.84 Å
Volume 250.8 Å³ per formula unit, formation energy -3981 kJ/mol